Crystal structures (calculated, ±0.05 eV per atom)

### KH2I3O9
Space group P1 (No. 1), 30 atoms in the conventional cell
Cell: a = 8.094 Å, b = 8.132 Å, c = 8.211 Å, α = 71.30 °, β = 60.52 °, γ = 65.96 °
K ×1 at 0.7582 0.7231 0.7276; neighbours 9 O at 2.78–3.27 Å
K ×1 at 0.2385 0.2783 0.2778; neighbours 10 O at 2.76–3.43 Å
H ×1 at 0.3621 0.5281 0.3629; neighbours 1 O at 0.99 Å
H ×1 at 0.6338 0.4772 0.6403; neighbours 1 O at 0.99 Å
H ×1 at 0.4692 0.9779 0.0422; neighbours 1 O at 1.01 Å
H ×1 at 0.0457 0.4769 0.9743; neighbours 1 O at 1.01 Å
I ×1 at 0.7834 0.2057 0.3008; neighbours 3 O at 1.80–1.84 Å
I ×1 at 0.2237 0.7982 0.6935; neighbours 3 O at 1.81–1.82 Å
I ×1 at 0.7443 0.1846 0.8159; neighbours 3 O at 1.79–1.89 Å
I ×1 at 0.2264 0.8123 0.1933; neighbours 4 O at 1.78–2.40 Å
I ×1 at 0.7792 0.7311 0.2333; neighbours 3 O at 1.80–1.83 Å
I ×1 at 0.2284 0.2553 0.7586; neighbours 3 O at 1.79–1.91 Å
O ×1 at 0.8180 0.5518 0.1209; neighbours 1 I at 1.81 Å, 1 K at 3.27 Å
O ×1 at 0.1899 0.4393 0.8818; neighbours 1 H at 1.01 Å, 1 I at 1.91 Å, 1 K at 3.25 Å
O ×1 at 0.6539 0.1827 0.0633; neighbours 1 I at 1.79 Å, 1 K at 2.82 Å
O ×1 at 0.3320 0.8179 0.9445; neighbours 1 I at 1.78 Å, 1 K at 2.89 Å
O ×1 at 0.6182 0.6624 0.4730; neighbours 1 I at 1.80 Å, 1 K at 3.06 Å
O ×1 at 0.3941 0.3394 0.5314; neighbours 1 I at 1.79 Å, 1 K at 3.15 Å
O ×1 at 0.0367 0.1388 0.1135; neighbours 1 I at 1.84 Å, 1 K at 3.23 Å
O ×1 at 0.9717 0.8602 0.8777; neighbours 1 I at 1.82 Å, 1 K at 3.21 Å
O ×1 at 0.0175 0.6403 0.2510; neighbours 2 I at 1.83–2.40 Å, 1 K at 2.76 Å
O ×1 at 0.9976 0.3619 0.7357; neighbours 1 I at 1.79 Å, 2 K at 2.78–3.43 Å
O ×1 at 0.8561 0.2399 0.4600; neighbours 1 I at 1.80 Å, 1 K at 2.80 Å
O ×1 at 0.1533 0.7670 0.5304; neighbours 1 I at 1.81 Å, 1 K at 2.90 Å
O ×1 at 0.5969 0.4315 0.7775; neighbours 1 H at 0.99 Å, 1 I at 1.89 Å, 1 K at 2.98 Å
O ×1 at 0.3900 0.5730 0.2272; neighbours 1 H at 0.99 Å, 1 I at 1.88 Å, 1 K at 2.94 Å
O ×1 at 0.5726 0.0833 0.8336; neighbours 1 I at 1.81 Å, 1 K at 2.89 Å
O ×1 at 0.4086 0.9167 0.1763; neighbours 1 H at 1.01 Å, 1 I at 1.91 Å, 1 K at 2.89 Å
O ×1 at 0.7612 0.9801 0.4013; neighbours 1 I at 1.80 Å, 1 K at 2.82 Å
O ×1 at 0.2519 0.0230 0.5946; neighbours 1 I at 1.81 Å, 1 K at 2.78 Å
Volume 212.4 Å³ per formula unit, formation energy -10.63 eV per formula unit

### MgGa
Space group C2/m (No. 12), 8 atoms in the conventional cell
Cell: a = 10.557 Å, b = 3.079 Å, c = 4.927 Å, β = 106.93 °
Mg ×4 at 0.1099 0.5000 0.3168; neighbours 7 Ga at 2.89–2.98 Å, 6 Mg at 3.08–3.36 Å
Ga ×4 at 0.3575 0.5000 0.1698; neighbours 2 Ga at 2.85 Å, 7 Mg at 2.89–2.98 Å
Volume 38.3 Å³ per formula unit, formation energy -0.23 eV per formula unit

* * *

Crystal structures (±1.2 kcal/mol per atom)

K2YHfP3O12
Space group P2_13 (No. 198), 76 atoms in the conventional cell
Cell: a = 10.330 Å
K ×4 at 0.0713 0.5713 0.9287; neighbours 9 O at 2.91–3.15 Å
K ×4 at 0.3001 0.8001 0.6999; neighbours 12 O at 2.96–3.46 Å
Y ×4 at 0.5796 0.0796 0.4204; neighbours 6 O at 2.23 Å
Hf ×4 at 0.8531 0.3531 0.1469; neighbours 6 O at 2.04–2.07 Å
P ×12 at 0.8789 0.0416 0.2429; neighbours 4 O at 1.52–1.54 Å
O ×12 at 0.7703 0.0203 0.3395; neighbours 1 P at 1.52 Å, 1 Y at 2.23 Å, 2 K at 2.95–3.35 Å
O ×12 at 0.8432 0.9909 0.1098; neighbours 1 P at 1.52 Å, 1 Y at 2.23 Å, 1 K at 2.91 Å
O ×12 at 0.9162 0.1863 0.2378; neighbours 1 P at 1.54 Å, 1 Hf at 2.07 Å, 1 K at 2.96 Å
O ×12 at 0.9989 0.9690 0.2932; neighbours 1 P at 1.54 Å, 1 Hf at 2.04 Å, 3 K at 3.15–3.46 Å
Volume 275.6 Å³ per formula unit, formation energy -1357 kcal/mol

TcCuAl2
Space group Pmm2 (No. 25), 4 atoms in the conventional cell
Cell: a = 2.689 Å, b = 4.559 Å, c = 4.529 Å
Al ×1 at 0.0000 0.0000 0.4859; neighbours 4 Cu at 2.60–2.66 Å, 2 Tc at 2.61 Å, 6 Al at 2.69–2.82 Å
Al ×1 at 0.5000 0.5000 0.2678; neighbours 2 Cu at 2.63 Å, 4 Tc at 2.63 Å, 6 Al at 2.69–2.82 Å
Cu ×1 at 0.5000 0.0000 0.9782; neighbours 6 Al at 2.60–2.66 Å, 2 Cu at 2.69 Å, 4 Tc at 2.81 Å
Tc ×1 at 0.0000 0.5000 0.7681; neighbours 6 Al at 2.61–2.64 Å, 2 Tc at 2.69 Å, 4 Cu at 2.81 Å
Volume 55.5 Å³ per formula unit, formation energy -16 kcal/mol